# Crystal structures (calculated, ±0.7 kcal/mol per atom)

### Ag2Se
Space group C2 (No. 5), 18 atoms in the conventional cell
Cell: a = 8.193 Å, b = 4.352 Å, c = 10.290 Å, β = 98.22 °
Ag ×4 at 0.3494 0.7235 0.0789; neighbours 4 Se at 2.67–3.01 Å
Ag ×4 at 0.3072 0.4835 0.4191; neighbours 4 Se at 2.63–2.87 Å
Ag ×4 at 0.5184 0.2040 0.2532; neighbours 4 Se at 2.62–2.81 Å
Se ×4 at 0.3168 0.6778 0.8174; neighbours 8 Ag at 2.62–3.01 Å
Se ×2 at 0.5000 0.9493 0.5000; neighbours 8 Ag at 2.63–2.87 Å
Volume 60.5 Å³ per formula unit, formation energy −8 kcal/mol

---

### Ag2Se
Space group Fm-3m (No. 225), 12 atoms in the conventional cell
Cell: a = 6.319 Å
Ag ×8 at 0.7500 0.7500 0.7500; neighbours 4 Se at 2.74 Å
Se ×4 at 0.5000 0.0000 0.0000; neighbours 8 Ag at 2.74 Å
Volume 63.1 Å³ per formula unit, formation energy −8 kcal/mol
Same arrangement of atoms: PaO2, TaH2, Ag2S, CaF2